# Relaxed crystal structures (calculated, machine-learned potential, ±0.05 eV/atom)

MgFe3O3F3
Space group P1 (No. 1), 10 atoms in the conventional cell
Cell: a = 5.181 Å, b = 5.217 Å, c = 5.509 Å, α = 61.88 °, β = 62.62 °, γ = 60.43 °
Mg ×1 at 0.8526 0.8490 0.4491; neighbours 3 F at 2.00 Å, 3 O at 2.08–2.11 Å
Fe ×1 at 0.1281 0.1236 0.6272; neighbours 3 O at 1.95–1.98 Å, 3 F at 2.37–2.46 Å
Fe ×1 at 0.3764 0.3610 0.8929; neighbours 3 O at 1.87–1.88 Å, 3 F at 2.20–2.33 Å
Fe ×1 at 0.6580 0.6604 0.0250; neighbours 3 O at 2.02–2.12 Å, 3 F at 2.05–2.18 Å
O ×1 at 0.7379 0.0721 0.7341; neighbours 3 Fe at 1.87–2.09 Å, 1 Mg at 2.09 Å
O ×1 at 0.0756 0.4552 0.7367; neighbours 3 Fe at 1.87–2.12 Å, 1 Mg at 2.08 Å
O ×1 at 0.4600 0.7280 0.7483; neighbours 3 Fe at 1.88–2.02 Å, 1 Mg at 2.11 Å
F ×1 at 0.5626 0.2303 0.2390; neighbours 1 Mg at 2.01 Å, 3 Fe at 2.18–2.37 Å
F ×1 at 0.9458 0.5798 0.2332; neighbours 1 Mg at 2.00 Å, 3 Fe at 2.05–2.46 Å
F ×1 at 0.2327 0.9643 0.2370; neighbours 1 Mg at 2.00 Å, 3 Fe at 2.16–2.40 Å
Volume 109.1 Å³ per formula unit, formation energy -2.260 eV/atom

Li6CoMn3O10
Space group Cm (No. 8), 40 atoms in the conventional cell
Cell: a = 21.578 Å, b = 2.821 Å, c = 5.732 Å, β = 97.45 °
Li ×2 at 0.0979 0.5000 0.2986; neighbours 6 O at 2.07–2.12 Å
Li ×2 at 0.3016 0.5000 0.9099; neighbours 6 O at 2.00–2.35 Å
Li ×2 at 0.2103 0.0000 0.1063; neighbours 5 O at 1.91–2.14 Å
Li ×2 at 0.4038 0.0000 0.7109; neighbours 6 O at 2.00–2.48 Å
Li ×2 at 0.4858 0.5000 0.4875; neighbours 5 O at 1.92–2.15 Å
Li ×2 at 0.3985 0.0000 0.1912; neighbours 6 O at 1.98–2.20 Å
Mn ×2 at 0.4936 0.5000 0.0021; neighbours 6 O at 1.76–2.12 Å
Mn ×2 at 0.2025 0.0000 0.5964; neighbours 6 O at 1.83–2.03 Å
Mn ×2 at 0.0990 0.5000 0.8023; neighbours 6 O at 1.92–2.19 Å
Co ×2 at 0.3146 0.5000 0.3929; neighbours 5 O at 1.76–2.08 Å
O ×2 at 0.0013 0.5000 0.2279; neighbours 2 Mn at 1.91 Å, 4 Li at 2.07–2.20 Å
O ×2 at 0.2011 0.5000 0.8242; neighbours 3 Mn at 1.92–2.19 Å, 3 Li at 2.14–2.16 Å
O ×2 at 0.0927 0.0000 0.0263; neighbours 3 Mn at 1.92–2.12 Å, 2 Li at 2.10 Å
O ×2 at 0.2879 0.0000 0.6267; neighbours 1 Mn at 1.83 Å, 2 Co at 2.08 Å, 3 Li at 2.14–2.48 Å
O ×2 at 0.3964 0.5000 0.4590; neighbours 1 Co at 1.76 Å, 5 Li at 1.92–2.09 Å
O ×2 at 0.1956 0.5000 0.3726; neighbours 2 Mn at 1.90 Å, 3 Li at 2.10–2.13 Å
O ×2 at 0.4113 0.5000 0.9599; neighbours 1 Mn at 1.76 Å, 5 Li at 1.98–2.35 Å
O ×2 at 0.2994 0.0000 0.1555; neighbours 4 Li at 1.91–2.12 Å, 2 Co at 1.96 Å
O ×2 at 0.4988 0.0000 0.7725; neighbours 3 Mn at 1.94–2.15 Å, 3 Li at 2.03–2.15 Å
O ×2 at 0.1078 0.0000 0.5771; neighbours 3 Mn at 1.94–2.03 Å, 2 Li at 2.12 Å
Volume 173.0 Å³ per formula unit, formation energy -2.025 eV/atom

Pb2Rh3S2
Space group R-3m (No. 166), 21 atoms in the conventional cell
Cell: a = 5.668 Å, c = 13.733 Å
Rh ×9 at 0.6667 0.8333 0.8333; neighbours 2 S at 2.31 Å
Pb ×3 at 0.6667 0.3333 0.8333; neighbours 2 S at 2.95 Å
Pb ×3 at 0.3333 0.6667 0.6667; neighbours 6 S at 3.34 Å
S ×6 at 0.6667 0.3333 0.0483; neighbours 3 Rh at 2.31 Å, 4 Pb at 2.95–3.34 Å
Volume 127.4 Å³ per formula unit, formation energy -0.418 eV/atom

ZnMoF5
Space group P2_1/c (No. 14), 28 atoms in the conventional cell
Cell: a = 5.173 Å, b = 10.130 Å, c = 7.755 Å, β = 108.02 °
Zn ×4 at 0.9977 0.9941 0.2107; neighbours 5 F at 1.90–2.18 Å
Mo ×4 at 0.5818 0.7565 0.3635; neighbours 6 F at 2.01–2.06 Å
F ×4 at 0.8986 0.8815 0.3839; neighbours 1 Zn at 1.95 Å, 1 Mo at 2.04 Å
F ×4 at 0.8394 0.6029 0.4756; neighbours 2 Zn at 2.01–2.18 Å, 1 Mo at 2.06 Å
F ×4 at 0.6522 0.4132 0.2414; neighbours 1 Zn at 1.92 Å, 1 Mo at 2.01 Å
F ×4 at 0.7516 0.1385 0.1746; neighbours 1 Zn at 1.90 Å, 1 Mo at 2.04 Å
F ×4 at 0.6049 0.6848 0.1208; neighbours 2 Mo at 2.05 Å
Volume 96.6 Å³ per formula unit, formation energy -2.448 eV/atom

Rb2CuMoBr6
Space group Fm-3m (No. 225), 40 atoms in the conventional cell
Cell: a = 10.465 Å
Rb ×8 at 0.7500 0.7500 0.7500; neighbours 12 Br at 3.70 Å
Cu ×4 at 0.5000 0.5000 0.5000; neighbours 6 Br at 2.65 Å
Mo ×4 at 0.5000 0.5000 0.0000; neighbours 6 Br at 2.59 Å
Br ×24 at 0.7472 0.0000 0.5000; neighbours 1 Mo at 2.59 Å, 1 Cu at 2.65 Å, 4 Rb at 3.70 Å
Volume 286.5 Å³ per formula unit, formation energy -1.157 eV/atom

La3Ru
Space group Pnma (No. 62), 16 atoms in the conventional cell
Cell: a = 7.403 Å, b = 10.030 Å, c = 6.570 Å
La ×8 at 0.6720 0.5682 0.8296; neighbours 3 Ru at 2.91–3.54 Å, 11 La at 3.65–4.01 Å
La ×4 at 0.5482 0.7500 0.3552; neighbours 3 Ru at 2.80–4.07 Å, 12 La at 3.73–4.01 Å
Ru ×4 at 0.8827 0.7500 0.5544; neighbours 9 La at 2.80–4.07 Å
Volume 122.0 Å³ per formula unit, formation energy -0.133 eV/atom